Relaxed crystal structure (calculated, from a machine-learned potential, ±5 kJ/mol per atom)

Mg149Re
Space group P-6m2 (No. 187), 150 atoms in the conventional cell
Cell: a = 15.861 Å, c = 15.504 Å
Mg ×6 at 0.9365 0.6674 0.0000; neighbours 12 Mg at 3.14–3.31 Å
Mg ×6 at 0.1458 0.6683 0.0000; neighbours 11 Mg at 2.95–3.31 Å, 1 Re at 2.99 Å
Mg ×3 at 0.1339 0.8661 0.0000; neighbours 12 Mg at 3.14–3.24 Å
Mg ×3 at 0.9332 0.8663 0.0000; neighbours 12 Mg at 3.17–3.19 Å
Mg ×3 at 0.5319 0.0637 0.0000; neighbours 12 Mg at 3.15–3.25 Å
Mg ×3 at 0.5326 0.2663 0.0000; neighbours 12 Mg at 3.15–3.21 Å
Mg ×6 at 0.3961 0.7923 0.1565; neighbours 1 Re at 2.98 Å, 11 Mg at 2.98–3.28 Å
Mg ×12 at 0.3994 0.9979 0.1655; neighbours 12 Mg at 3.14–3.24 Å
Mg ×6 at 0.3998 0.1999 0.1659; neighbours 12 Mg at 3.15–3.20 Å
Mg ×6 at 0.5998 0.1996 0.1663; neighbours 12 Mg at 3.17–3.19 Å
Mg ×12 at 0.8005 0.8003 0.1669; neighbours 12 Mg at 3.15–3.19 Å
Mg ×2 at 0.0000 0.0000 0.1670; neighbours 12 Mg at 3.17 Å
Mg ×6 at 0.6023 0.8012 0.1673; neighbours 12 Mg at 3.14–3.21 Å
Mg ×12 at 0.3337 0.8655 0.3307; neighbours 12 Mg at 3.14–3.28 Å
Mg ×2 at 0.3333 0.6667 0.3324; neighbours 12 Mg at 3.15–3.23 Å
Mg ×12 at 0.7328 0.6664 0.3328; neighbours 12 Mg at 3.16–3.19 Å
Mg ×6 at 0.5333 0.0666 0.3330; neighbours 12 Mg at 3.17–3.18 Å
Mg ×6 at 0.5334 0.2667 0.3333; neighbours 12 Mg at 3.17 Å
Mg ×6 at 0.9332 0.8665 0.3338; neighbours 12 Mg at 3.16–3.18 Å
Mg ×6 at 0.7334 0.8667 0.3340; neighbours 12 Mg at 3.15–3.19 Å
Mg ×3 at 0.2004 0.7996 0.5000; neighbours 12 Mg at 3.16–3.20 Å
Mg ×3 at 0.4000 0.7999 0.5000; neighbours 12 Mg at 3.16–3.19 Å
Mg ×6 at 0.7999 0.7999 0.5000; neighbours 12 Mg at 3.16–3.18 Å
Mg ×6 at 0.5996 0.9993 0.5000; neighbours 12 Mg at 3.16–3.20 Å
Mg ×1 at 0.0000 0.0000 0.5000; neighbours 12 Mg at 3.16 Å
Mg ×3 at 0.5998 0.1997 0.5000; neighbours 12 Mg at 3.17 Å
Mg ×3 at 0.3997 0.1999 0.5000; neighbours 12 Mg at 3.17 Å
Re ×1 at 0.3333 0.6667 0.0000; neighbours 12 Mg at 2.98 Å
Volume 3377.7 Å³ per formula unit, formation energy 172 kJ/mol
Same arrangement of atoms: Mg149Sn, Mg149Fe, Mg149Rh, CaMg149